## Median bond lengths in relaxed crystals (computed, from a machine-learned potential)

{"bond": "Tl(I)–Se", "neighbours": "6", "average length, median (Å)": "3.27", "average length, middle 80% (Å)": "3.24–3.38", "crystals": "8", "example": "TlAlSe2"}

| bond | neighbours | average length, median (Å) | average length, middle 80% (Å) | crystals | example |
| --- | --- | --- | --- | --- | --- |
| W(IV)–Se | 6 | 2.52 | 2.52–2.53 | 4 | WSe2 |

bond,neighbours,"average length, median (Å)","average length, middle 80% (Å)",crystals,example
Li–F,4,1.88,1.84–1.95,496,Li2MnF4
Na–F,4,2.24,2.16–2.32,10,NaBe2BO3F2
K–F,4,2.66,2.62–2.79,6,K3UF6

| bond | neighbours | average length, median (Å) | average length, middle 80% (Å) | crystals | example |
| --- | --- | --- | --- | --- | --- |
| Na–F | 8 | 2.43 | 2.39–2.58 | 79 | NaBaZrF7 |
| K–F | 8 | 2.73 | 2.67–2.86 | 53 | KBiF4 |
| Rb–F | 8 | 2.88 | 2.81–3.02 | 13 | Rb3PdF5 |
| Cs–F | 8 | 3.00 | 2.98–3.40 | 8 | CsPbPI2F6 |